Relaxed crystal structures (computed, machine-learned potential, ±0.05 eV/atom)

### MgPrFe2Al7
Space group Pbam (No. 55), 44 atoms in the conventional cell
Cell: a = 12.779 Å, b = 14.492 Å, c = 4.010 Å
Pr ×4 at 0.3381 0.1806 0.5000; neighbours 13 Al at 3.16–3.40 Å, 2 Mg at 3.93–3.95 Å, 5 Fe at 3.99–4.15 Å, 2 Pr at 4.01 Å
Mg ×4 at 0.3302 0.4516 0.5000; neighbours 3 Fe at 2.58–2.67 Å, 10 Al at 3.02–3.16 Å, 2 Pr at 3.93–3.95 Å
Al ×2 at 0.0000 0.0000 0.0000; neighbours 4 Fe at 2.44 Å, 4 Al at 2.65 Å, 4 Mg at 3.04 Å
Al ×4 at 0.3366 0.0044 0.0000; neighbours 2 Fe at 2.55 Å, 6 Al at 2.70–3.01 Å, 2 Mg at 3.03 Å, 2 Pr at 3.25 Å
Al ×2 at 0.0000 0.5000 0.5000; neighbours 2 Fe at 2.30 Å, 8 Al at 2.80–2.90 Å, 2 Pr at 3.34 Å
Al ×4 at 0.0213 0.3662 0.0000; neighbours 2 Fe at 2.54 Å, 8 Al at 2.69–3.01 Å, 2 Pr at 3.16 Å
Al ×4 at 0.1572 0.1196 0.0000; neighbours 2 Fe at 2.59 Å, 5 Al at 2.65–2.84 Å, 2 Mg at 3.16 Å, 2 Pr at 3.18 Å
Al ×4 at 0.0903 0.2438 0.5000; neighbours 2 Fe at 2.31–2.33 Å, 8 Al at 2.82–2.90 Å, 2 Pr at 3.30–3.40 Å
Al ×4 at 0.2268 0.3246 0.0000; neighbours 2 Fe at 2.54 Å, 5 Al at 2.69–2.90 Å, 2 Mg at 3.02 Å, 2 Pr at 3.22 Å
Al ×4 at 0.4496 0.3218 0.0000; neighbours 2 Fe at 2.60 Å, 6 Al at 2.66–2.87 Å, 2 Mg at 3.14 Å, 2 Pr at 3.20 Å
Fe ×4 at 0.1376 0.3978 0.5000; neighbours 8 Al at 2.30–2.55 Å, 1 Mg at 2.58 Å, 3 Pr at 3.99–4.11 Å
Fe ×4 at 0.0332 0.0908 0.5000; neighbours 7 Al at 2.33–2.60 Å, 2 Mg at 2.67 Å, 1 Fe at 2.77 Å, 2 Pr at 4.11–4.15 Å
Volume 185.6 Å³ per formula unit, formation energy -0.355 eV/atom

---

### AgWC9N3S4
Space group P2_1 (No. 4), 36 atoms in the conventional cell
Cell: a = 6.186 Å, b = 8.517 Å, c = 12.908 Å, β = 102.11 °
Ag ×2 at 0.7932 0.4286 0.0514; neighbours 2 C at 2.07–2.09 Å, 1 N at 2.46 Å
W ×2 at 0.0225 0.7947 0.3187; neighbours 4 S at 2.11–2.47 Å, 2 C at 2.11 Å
C ×2 at 0.5925 0.6250 0.0415; neighbours 1 N at 1.17 Å, 1 Ag at 2.07 Å
C ×2 at 0.1465 0.9989 0.4056; neighbours 1 C at 1.29 Å, 1 S at 1.71 Å, 1 W at 2.12 Å
C ×2 at 0.1543 0.1508 0.4053; neighbours 1 N at 1.22 Å, 1 C at 1.29 Å
C ×2 at 0.1776 0.4291 0.3633; neighbours 1 N at 1.23 Å, 1 C at 1.29 Å
C ×2 at 0.1588 0.5668 0.3206; neighbours 1 C at 1.29 Å, 1 S at 1.71 Å, 1 W at 2.11 Å
C ×2 at 0.4536 0.2293 0.2216; neighbours 1 N at 1.16 Å, 1 C at 1.41 Å
C ×2 at 0.0454 0.1125 0.1568; neighbours 2 C at 1.36–1.42 Å, 1 S at 1.66 Å
C ×2 at 0.0396 0.2659 0.1126; neighbours 2 C at 1.38–1.42 Å, 1 Ag at 2.09 Å
C ×2 at 0.2316 0.2027 0.1714; neighbours 3 C at 1.36–1.41 Å
S ×2 at 0.8790 0.9611 0.1631; neighbours 1 C at 1.66 Å, 1 W at 2.47 Å
S ×2 at 0.7083 0.7236 0.3407; neighbours 1 W at 2.11 Å
S ×2 at 0.2754 0.8450 0.4783; neighbours 1 C at 1.71 Å, 1 W at 2.35 Å
S ×2 at 0.2011 0.6519 0.2068; neighbours 1 C at 1.71 Å, 1 W at 2.34 Å
N ×2 at 0.4706 0.7304 0.0376; neighbours 1 C at 1.17 Å, 1 Ag at 2.46 Å
N ×2 at 0.1620 0.2921 0.3900; neighbours 2 C at 1.22 Å
N ×2 at 0.6333 0.2544 0.2663; neighbours 1 C at 1.16 Å
Volume 332.4 Å³ per formula unit, formation energy 0.711 eV/atom

---

### CaZn5
Space group P6/mmm (No. 191), 6 atoms in the conventional cell
Cell: a = 5.365 Å, c = 4.226 Å
Ca ×1 at 0.0000 0.0000 0.0000; neighbours 18 Zn at 3.10–3.41 Å, 2 Ca at 4.23 Å
Zn ×3 at 0.5000 0.0000 0.5000; neighbours 8 Zn at 2.62–2.68 Å, 4 Ca at 3.41 Å
Zn ×2 at 0.3333 0.6667 0.0000; neighbours 6 Zn at 2.62 Å, 3 Ca at 3.10 Å
Volume 105.3 Å³ per formula unit, formation energy -0.206 eV/atom

---

### Li3Co2MnO6
Space group P-1 (No. 2), 24 atoms in the conventional cell
Cell: a = 4.978 Å, b = 5.767 Å, c = 7.589 Å, α = 78.27 °, β = 77.23 °, γ = 73.08 °
Li ×1 at 0.5000 0.5000 0.5000; neighbours 6 O at 2.11–2.15 Å
Li ×1 at 0.0000 0.0000 0.0000; neighbours 6 O at 2.02–2.16 Å
Li ×2 at 0.0055 0.3331 0.6690; neighbours 6 O at 2.00–2.19 Å
Li ×2 at 0.4895 0.8356 0.1629; neighbours 6 O at 2.10–2.21 Å
Mn ×1 at 0.0000 0.5000 0.0000; neighbours 6 O at 1.92 Å
Mn ×1 at 0.5000 0.0000 0.5000; neighbours 6 O at 1.90–1.93 Å
Co ×2 at 0.9998 0.1658 0.3342; neighbours 6 O at 1.93–1.95 Å
Co ×2 at 0.5004 0.6633 0.8364; neighbours 6 O at 2.02–2.07 Å
O ×2 at 0.2307 0.6589 0.0801; neighbours 1 Mn at 1.92 Å, 3 Li at 2.01–2.12 Å, 2 Co at 2.02 Å
O ×2 at 0.7558 0.1450 0.5722; neighbours 1 Mn at 1.93 Å, 2 Co at 1.94 Å, 3 Li at 2.11–2.19 Å
O ×2 at 0.2506 0.3044 0.4186; neighbours 1 Mn at 1.91 Å, 2 Co at 1.94–2.06 Å, 3 Li at 2.03–2.17 Å
O ×2 at 0.7785 0.8185 0.9095; neighbours 1 Mn at 1.92 Å, 2 Co at 1.93–2.07 Å, 3 Li at 2.02–2.13 Å
O ×2 at 0.2527 0.9905 0.7295; neighbours 1 Mn at 1.90 Å, 2 Co at 1.93–2.05 Å, 3 Li at 2.02–2.21 Å
O ×2 at 0.7786 0.4840 0.2424; neighbours 1 Mn at 1.92 Å, 2 Co at 1.93–2.07 Å, 3 Li at 2.00–2.18 Å
Volume 100.5 Å³ per formula unit, formation energy -1.869 eV/atom

---

### Ca3ZnSe4
Space group P-43m (No. 215), 8 atoms in the conventional cell
Cell: a = 6.312 Å
Ca ×3 at 0.5000 0.0000 0.0000; neighbours 4 Se at 2.82 Å
Zn ×1 at 0.5000 0.5000 0.5000; neighbours 4 Se at 2.50 Å
Se ×4 at 0.2709 0.2709 0.7291; neighbours 1 Zn at 2.50 Å, 3 Ca at 2.82 Å
Volume 251.5 Å³ per formula unit, formation energy -1.651 eV/atom

---

### Mg14NiB
Space group Amm2 (No. 38), 32 atoms in the conventional cell
Cell: a = 9.514 Å, b = 6.471 Å, c = 10.764 Å
Mg ×2 at 0.5000 0.5000 0.8402; neighbours 12 Mg at 3.03–3.51 Å
Mg ×2 at 0.5000 0.0000 0.8366; neighbours 12 Mg at 3.04–3.46 Å
Mg ×4 at 0.0000 0.2442 0.6361; neighbours 1 B at 2.42 Å, 1 Ni at 2.55 Å, 10 Mg at 2.87–3.37 Å
Mg ×4 at 0.5000 0.2534 0.5786; neighbours 10 Mg at 3.02–3.28 Å
Mg ×8 at 0.1840 0.2603 0.4042; neighbours 1 B at 2.56 Å, 1 Ni at 2.61 Å, 11 Mg at 3.05–3.51 Å
Mg ×4 at 0.2473 0.5000 0.6682; neighbours 1 Ni at 2.84 Å, 11 Mg at 2.90–3.29 Å
Mg ×4 at 0.2502 0.0000 0.6599; neighbours 11 Mg at 2.87–3.29 Å
Ni ×2 at 0.0000 0.5000 0.8159; neighbours 8 Mg at 2.55–2.84 Å
B ×2 at 0.0000 0.0000 0.8064; neighbours 6 Mg at 2.42–2.56 Å
Volume 331.3 Å³ per formula unit, formation energy 0.139 eV/atom

---

### Li7V3P8O29
Space group P1 (No. 1), 94 atoms in the conventional cell
Cell: a = 9.631 Å, b = 9.667 Å, c = 13.703 Å, α = 89.70 °, β = 89.63 °, γ = 60.21 °
Li: neighbours 4 O at 1.79–2.43 Å
V: neighbours 6 O at 1.80–2.03 Å
P: neighbours 4 O at 1.46–1.61 Å
O: neighbours 1 to 2 P at 1.46–1.61 Å, 0 to 2 Li at 1.79–2.43 Å, 0 to 1 V at 1.80–2.03 Å
Volume 553.6 Å³ per formula unit, formation energy -2.576 eV/atom

---

### MgB12O24
Space group P2_1/c (No. 14), 74 atoms in the conventional cell
Cell: a = 10.412 Å, b = 8.560 Å, c = 8.729 Å, β = 104.85 °
Mg ×2 at 0.5000 0.5000 0.5000; neighbours 6 O at 2.03–2.10 Å
B ×4 at 0.0117 0.8730 0.2650; neighbours 3 O at 1.34–1.40 Å
B ×4 at 0.8668 0.8983 0.4278; neighbours 3 O at 1.36 Å
B ×4 at 0.8174 0.0271 0.1762; neighbours 4 O at 1.41–1.58 Å
B ×4 at 0.6659 0.2863 0.0759; neighbours 4 O at 1.40–1.56 Å
B ×4 at 0.5310 0.2442 0.2631; neighbours 4 O at 1.40–1.54 Å
B ×4 at 0.5920 0.5111 0.1973; neighbours 3 O at 1.34–1.41 Å
O ×4 at 0.1175 0.7983 0.2224; neighbours 1 B at 1.40 Å, 1 O at 1.44 Å
O ×4 at 0.8449 0.8645 0.5727; neighbours 1 B at 1.37 Å
O ×4 at 0.7053 0.9580 0.0601; neighbours 1 B at 1.46 Å, 1 Mg at 2.10 Å
O ×4 at 0.8040 0.2097 0.1461; neighbours 1 O at 1.44 Å, 2 B at 1.56–1.58 Å
O ×4 at 0.6579 0.2681 0.9007; neighbours 2 B at 1.52–1.54 Å
O ×4 at 0.9806 0.8348 0.4032; neighbours 2 B at 1.37 Å
O ×4 at 0.9431 0.9781 0.1613; neighbours 2 B at 1.34–1.41 Å
O ×4 at 0.7837 0.9925 0.3218; neighbours 2 B at 1.36–1.43 Å
O ×4 at 0.5622 0.2010 0.1186; neighbours 2 B at 1.43 Å, 1 Mg at 2.03 Å
O ×4 at 0.6669 0.4465 0.1078; neighbours 2 B at 1.36–1.40 Å
O ×4 at 0.5259 0.4148 0.2844; neighbours 2 B at 1.41–1.47 Å, 1 Mg at 2.10 Å
O ×4 at 0.5773 0.6666 0.2034; neighbours 2 B at 1.34–1.40 Å
Volume 376.0 Å³ per formula unit, formation energy -2.026 eV/atom